## Relaxed crystal structure (computed, from a machine-learned potential, ±0.7 kcal/mol per atom)

### SrCa7Mn6Ti2O20
Space group P1 (No. 1), 144 atoms in the conventional cell
Cell: a = 10.882 Å, b = 11.006 Å, c = 15.256 Å, α = 89.66 °, β = 89.41 °, γ = 89.88 °
Sr: neighbours 8 to 9 O at 2.42–3.21 Å
Ca: neighbours 7 to 10 O at 2.18–3.15 Å
Ti: neighbours 4 to 6 O at 1.75–2.44 Å
Mn: neighbours 3 to 6 O at 1.81–2.45 Å
O: neighbours 0 to 2 Mn at 1.81–2.45 Å, 0 to 4 Ca at 2.18–3.15 Å, 0 to 3 Sr at 2.42–3.21 Å, 0 to 2 Ti at 1.75–2.44 Å
Volume 456.7 Å³ per formula unit, formation energy -2299 kcal/mol

---

## Relaxed crystal structures (±0.03 eV per atom)

Ca3Mn2Ta2O12
Space group P1 (No. 1), 19 atoms in the conventional cell
Cell: a = 5.256 Å, b = 5.414 Å, c = 7.683 Å, α = 90.05 °, β = 90.02 °, γ = 90.34 °
Ca ×1 at 0.9839 0.0285 0.5001; neighbours 10 O at 2.33–2.96 Å
Ca ×1 at 0.4876 0.4512 0.0022; neighbours 10 O at 2.33–3.12 Å
Ca ×1 at 0.0106 0.9678 0.0004; neighbours 12 O at 2.32–3.15 Å
Ta ×1 at 0.9971 0.5005 0.7428; neighbours 6 O at 1.92–2.01 Å
Ta ×1 at 0.9924 0.5001 0.2574; neighbours 6 O at 1.91–2.01 Å
Mn ×1 at 0.5020 0.9950 0.7532; neighbours 6 O at 1.88–2.03 Å
Mn ×1 at 0.4916 0.9927 0.2631; neighbours 6 O at 1.81–2.14 Å
O ×1 at 0.2168 0.2087 0.2134; neighbours 1 Mn at 1.90 Å, 1 Ta at 2.00 Å, 3 Ca at 2.35–2.70 Å
O ×1 at 0.7144 0.2713 0.2814; neighbours 1 Mn at 1.91 Å, 1 Ta at 1.92 Å, 3 Ca at 2.57–3.13 Å
O ×1 at 0.7887 0.7974 0.2761; neighbours 1 Mn at 1.89 Å, 1 Ta at 1.94 Å, 2 Ca at 2.36–2.59 Å
O ×1 at 0.2887 0.7223 0.8001; neighbours 1 Mn at 1.88 Å, 1 Ta at 1.99 Å, 2 Ca at 2.38–2.51 Å
O ×1 at 0.9282 0.5055 0.9997; neighbours 2 Ta at 2.01 Å, 4 Ca at 2.33–2.96 Å
O ×1 at 0.2831 0.7232 0.1997; neighbours 1 Mn at 1.88 Å, 1 Ta at 1.99 Å, 2 Ca at 2.38–2.48 Å
O ×1 at 0.7189 0.2728 0.7155; neighbours 1 Mn at 1.90 Å, 1 Ta at 1.92 Å, 3 Ca at 2.54–3.15 Å
O ×1 at 0.2199 0.2081 0.7861; neighbours 1 Mn at 1.90 Å, 1 Ta at 2.00 Å, 3 Ca at 2.37–2.70 Å
O ×1 at 0.4234 0.9780 0.4943; neighbours 2 Mn at 1.81–2.03 Å, 2 Ca at 2.33–2.96 Å
O ×1 at 0.7947 0.7982 0.7236; neighbours 1 Mn at 1.89 Å, 1 Ta at 1.94 Å, 2 Ca at 2.34–2.58 Å
O ×1 at 0.5736 0.0224 0.9917; neighbours 2 Mn at 1.88–2.14 Å, 4 Ca at 2.32–3.12 Å
O ×1 at 0.0783 0.4901 0.4994; neighbours 2 Ta at 1.91 Å, 2 Ca at 2.54–2.96 Å
Volume 218.6 Å³ per formula unit, formation energy -53.73 eV per formula unit

---

CaTbMn2O6
Space group Pmn2_1 (No. 31), 20 atoms in the conventional cell
Cell: a = 7.479 Å, b = 5.427 Å, c = 5.273 Å
Ca ×2 at 0.5000 0.7008 0.4898; neighbours 10 O at 2.31–3.14 Å
Tb ×2 at 0.5000 0.1920 0.0135; neighbours 10 O at 2.27–3.20 Å
Mn ×4 at 0.2500 0.7465 0.0005; neighbours 6 O at 1.92–1.96 Å
O ×4 at 0.2961 0.4512 0.2002; neighbours 2 Mn at 1.94 Å, 1 Tb at 2.30 Å, 2 Ca at 2.55–2.61 Å
O ×4 at 0.7077 0.9601 0.2913; neighbours 2 Mn at 1.95–1.96 Å, 1 Ca at 2.34 Å, 2 Tb at 2.48–2.61 Å
O ×2 at 0.5000 0.2711 0.5911; neighbours 2 Mn at 1.93 Å, 2 Tb at 2.27–3.08 Å, 2 Ca at 2.39–3.14 Å
O ×2 at 0.5000 0.7750 0.9215; neighbours 2 Mn at 1.92 Å, 2 Ca at 2.31–3.02 Å, 2 Tb at 2.31–3.20 Å
Volume 107.0 Å³ per formula unit, formation energy -28.03 eV per formula unit